Mixtures of solids and their lowest-energy products at 0 K (computed)

HF + ZrF4: no products of lower energy found

EuCl2 + FeCl2: no products of lower energy found

BiF3 + Pd: no products of lower energy found

4 UN2 + 6 Hf ⟶ U + Hf3N2 + 3 HfUN2
Formation energies (kcal/mol): UN2 -95.1; Hf 0.0; U 0.0; Hf3N2 -181.2; HfUN2 -160.8.
ΔE = 1×(0.0) + 1×(-181.2) + 3×(-160.8) − 4×(-95.1) − 6×(0.0) ≈ -283 ± 30 kcal/mol


HF + PrF3: no products of lower energy found
CeN + Mn: no products of lower energy found
Cs2Se + 2 PbSe2 = Cs2Se3 + 2 PbSe   -30 ± 6 kcal/mol
Tl2O3 + Sm2O3: no products of lower energy found


HF + HfF4: no products of lower energy found

PmBr3 + ZrBr4: no products of lower energy found

In2S3 + 3 Mg → 2 In + 3 MgS
Formation energies (kJ/mol): In2S3 -358; Mg 0; In 0; MgS -337.
ΔE = 2×(0) + 3×(-337) − 1×(-358) − 3×(0) = -653 ± 30 kJ/mol


2 HF + Pb -> H2 + PbF2
Formation energies (kcal/mol): HF −75.5; Pb 0.0; H2 0.0; PbF2 −160.6.
ΔE = 1×(0.0) + 1×(−160.6) − 2×(−75.5) − 1×(0.0) ≈ −10 ± 6 kcal/mol

SrF2 + CoF2: no products of lower energy found

PmBr3 + HfBr4: no products of lower energy found

GaF3 + Cu: no products of lower energy found

YF3 + ScF3: no products of lower energy found

CaO + Zr: no products of lower energy found


2 HF + Ca ⟶ H2 + CaF2
Formation energies (eV): HF -3.273; Ca 0.000; H2 0.000; CaF2 -12.776.
ΔE = 1×(0.000) + 1×(-12.776) − 2×(-3.273) − 1×(0.000) ≈ -6.23 ± 0.3 eV

ErCl3 + 3 Na ⟶ Er + 3 NaCl
Formation energies (eV): ErCl3 -10.051; Na 0.000; Er 0.000; NaCl -4.278.
ΔE = 1×(0.000) + 3×(-4.278) − 1×(-10.051) − 3×(0.000) ≈ -2.78 ± 0.14 eV


Relaxed crystal structures (±5 kJ/mol per atom)

Fe2H4O2F5
Space group Imma (No. 74), 52 atoms in the conventional cell
Cell: a = 7.433 Å, b = 10.885 Å, c = 6.523 Å
Fe ×4 at 0.5000 0.0000 0.5000; neighbours 4 F at 2.05 Å, 2 O at 2.08 Å
Fe ×4 at 0.2500 0.2500 0.2500; neighbours 6 F at 1.92–1.94 Å
H ×16 at 0.3958 0.0879 0.8806; neighbours 1 O at 0.97 Å
O ×8 at 0.5000 0.9366 0.1985; neighbours 2 H at 0.97 Å, 1 Fe at 2.08 Å
F ×16 at 0.2977 0.1245 0.4507; neighbours 2 Fe at 1.92–2.05 Å
F ×4 at 0.5000 0.7500 0.8359; neighbours 2 Fe at 1.94 Å
Volume 131.9 Å³ per formula unit, formation energy −2389 kJ/mol

Fe2HPO3F2
Space group Pnma (No. 62), 36 atoms in the conventional cell
Cell: a = 7.288 Å, b = 9.984 Å, c = 5.444 Å
Fe ×8 at 0.4022 0.9383 0.2517; neighbours 3 F at 2.04–2.14 Å, 3 O at 2.09–2.14 Å
P ×4 at 0.3370 0.2500 0.4130; neighbours 1 H at 1.38 Å, 3 O at 1.53–1.54 Å
H ×4 at 0.2590 0.2500 0.1813; neighbours 1 P at 1.38 Å
O ×8 at 0.4542 0.1240 0.4352; neighbours 1 P at 1.53 Å, 2 Fe at 2.09–2.14 Å
O ×4 at 0.1807 0.2500 0.6044; neighbours 1 P at 1.54 Å, 2 Fe at 2.13 Å
F ×8 at 0.1532 0.9535 0.4201; neighbours 3 Fe at 2.04–2.14 Å
Volume 99.0 Å³ per formula unit, formation energy −1757 kJ/mol

Sr2Fe2H2OF10
Space group Cmce (No. 64), 136 atoms in the conventional cell
Cell: a = 7.804 Å, b = 19.688 Å, c = 10.723 Å
Sr ×8 at 0.2500 0.2198 0.2500; neighbours 10 F at 2.48–2.77 Å
Sr ×8 at 0.5000 0.3808 0.4533; neighbours 8 F at 2.46–2.52 Å
Fe ×8 at 0.2500 0.0342 0.2500; neighbours 6 F at 1.91–1.99 Å
Fe ×8 at 0.5000 0.3172 0.0636; neighbours 5 F at 1.89–1.98 Å, 1 O at 1.97 Å
H ×16 at 0.3974 0.4408 0.0749; neighbours 1 O at 0.98 Å
O ×8 at 0.5000 0.4170 0.0455; neighbours 2 H at 0.98 Å, 1 Fe at 1.97 Å
F ×16 at 0.2994 0.1053 0.1350; neighbours 1 Fe at 1.91 Å, 2 Sr at 2.51–2.60 Å
F ×16 at 0.2586 0.3114 0.0781; neighbours 1 Fe at 1.89 Å, 2 Sr at 2.46–2.58 Å
F ×16 at 0.2105 0.4661 0.1252; neighbours 1 Fe at 1.92 Å, 1 Sr at 2.50 Å
F ×8 at 0.5000 0.1992 0.3875; neighbours 1 Fe at 1.92 Å, 2 Sr at 2.48 Å
F ×8 at 0.5000 0.3200 0.2463; neighbours 1 Fe at 1.96 Å, 3 Sr at 2.52–2.77 Å
F ×8 at 0.5000 0.0295 0.2877; neighbours 2 Fe at 1.99 Å
F ×8 at 0.5000 0.2188 0.1013; neighbours 1 Fe at 1.98 Å, 3 Sr at 2.52 Å
Volume 205.9 Å³ per formula unit, formation energy −4826 kJ/mol


Mixtures of solids and their lowest-energy products at 0 K

HF + Ir: no products of lower energy found

MgCl2 + Tc: no products of lower energy found

3 PtTe2 + 5 Tm -> TmPt3 + 2 Tm2Te3
Formation energies (eV): PtTe2 -1.18; Tm 0.00; TmPt3 -4.14; Tm2Te3 -8.11.
ΔE = 1×(-4.14) + 2×(-8.11) − 3×(-1.18) − 5×(0.00) = -16.82 ± 0.5 eV

NdCl3 + 3 Na -> Nd + 3 NaCl
Formation energies (eV): NdCl3 -10.754; Na 0.000; Nd 0.000; NaCl -4.278.
ΔE = 1×(0.000) + 3×(-4.278) − 1×(-10.754) − 3×(0.000) ≈ -2.08 ± 0.14 eV


Numbers of F neighbours of H, 220 sites with F alone

1: share 100%.